Relaxed crystal structure (calculated, ±0.05 eV per atom)

### Ti5Cu2
Space group Pbam (No. 55), 28 atoms in the conventional cell
Cell: a = 11.861 Å, b = 13.251 Å, c = 2.857 Å
Ti ×4 at 0.6635 0.9962 0.0000; neighbours 2 Cu at 2.55 Å, 12 Ti at 2.74–3.88 Å
Ti ×4 at 0.5783 0.6523 0.0000; neighbours 3 Cu at 2.52–2.66 Å, 11 Ti at 2.86–3.70 Å
Ti ×4 at 0.9965 0.6232 0.5000; neighbours 12 Ti at 2.62–3.88 Å, 3 Cu at 2.74 Å
Ti ×4 at 0.7095 0.8246 0.5000; neighbours 3 Cu at 2.50–2.63 Å, 10 Ti at 2.62–3.88 Å
Ti ×4 at 0.8893 0.9650 0.5000; neighbours 12 Ti at 2.78–3.99 Å, 3 Cu at 2.97–3.00 Å
Cu ×4 at 0.7667 0.6428 0.5000; neighbours 7 Ti at 2.50–3.00 Å, 4 Cu at 2.60–2.86 Å
Cu ×4 at 0.8847 0.7686 0.0000; neighbours 7 Ti at 2.52–2.97 Å, 4 Cu at 2.60–2.86 Å
Volume 112.3 Å³ per formula unit, formation energy 0.82 eV per formula unit